## Crystal structures of CuN6I2 (computed, from a machine-learned potential, ±1.4 kcal/mol)

A) P1, 194.4 Å³ per formula unit, energy above the lowest 0.0 kcal/mol; a = 5.229 Å, b = 6.651 Å, c = 6.850 Å, α = 118.0 °, β = 99.5 °, γ = 103.1 °
   Cu: 1 N at 1.87 Å, 1 I at 2.43 Å
   I: 1 N at 2.02–2.07 Å, 0 to 1 Cu at 2.43 Å
   N: 0 to 2 N at 1.10–1.21 Å, 0 to 1 Cu at 1.87 Å, 0 to 2 I at 2.02–2.07 Å
B) P1, 155.6 Å³ per formula unit, energy above the lowest 157.2 kcal/mol; a = 5.671 Å, b = 5.796 Å, c = 5.940 Å, α = 116.1 °, β = 114.4 °, γ = 90.1 °
   Cu: 4 N at 1.93–1.99 Å
   I: 3 N at 1.84–2.10 Å, 1 I at 3.31 Å
   N: 0 to 1 Cu at 1.93–1.99 Å, 0 to 2 I at 1.84–2.10 Å, 0 to 1 N at 1.10 Å


## Crystal structures of CuI2O6 (±7 meV/atom)

a) P2_1, 129.0 Å³ per formula unit, relative energy 3 meV/atom; a = 5.558 Å, b = 5.045 Å, c = 9.252 Å, β = 96.1 °
   Cu: 6 O at 1.96–2.42 Å
   I: 3 O at 1.80–1.83 Å
   O: 1 I at 1.80–1.83 Å, 1 Cu at 1.96–2.42 Å
b) P2_1/m, 128.3 Å³ per formula unit, relative energy 0 meV/atom; a = 4.966 Å, b = 6.342 Å, c = 8.153 Å, β = 92.0 °
   Cu: 6 O at 1.94–2.35 Å
   I: 3 O at 1.78–1.87 Å
   O: 1 I at 1.78–1.87 Å, 0 to 2 Cu at 1.94–2.35 Å


## Median bond lengths in relaxed crystals

{"bond": "Cu–I", "neighbours": "6", "average length, median (Å)": "2.83", "average length, middle 80% (Å)": "2.80–2.85", "crystals": "22", "example": "Rb2CuYI6"}
{"bond": "Ag–I", "neighbours": "6", "average length, median (Å)": "2.96", "average length, middle 80% (Å)": "2.92–3.07", "crystals": "44", "example": "Rb2AgGaI6"}
{"bond": "Au–I", "neighbours": "6", "average length, median (Å)": "2.89", "average length, middle 80% (Å)": "2.84–2.94", "crystals": "24", "example": "Rb2InAuI6"}


bond: Cu–I, Ag–I, Au–I
neighbours: 4, 4, 4
average length, median (Å): 2.62, 2.84, 2.64
average length, middle 80% (Å): 2.58–2.66, 2.81–2.87, 2.62–2.68
crystals: 34, 26, 12
example: Cu16I19, Ag2HgI4, AuI2


bond	neighbours	average length, median (Å)	average length, middle 80% (Å)	crystals	example
Cu(I)–I	4	2.64	2.61–2.66	11	CuI
Cu(I)–I	6	2.84	2.83–2.85	6	Rb2CuNdI6


## Relaxed crystal structures (±5 kJ/mol per atom)

### CuI2O6
Space group P2_1/m (No. 11), 18 atoms in the conventional cell
Cell: a = 4.966 Å, b = 6.342 Å, c = 8.153 Å, β = 92.04 °
Cu ×2 at 0.0000 0.5000 0.0000; neighbours 6 O at 1.94–2.35 Å
I ×2 at 0.0334 0.7500 0.6560; neighbours 3 O at 1.80–1.87 Å
I ×2 at 0.5387 0.2500 0.7393; neighbours 3 O at 1.78–1.83 Å
O ×4 at 0.2408 0.9661 0.1916; neighbours 1 I at 1.83 Å, 1 Cu at 1.94 Å
O ×2 at 0.8679 0.2500 0.1204; neighbours 1 I at 1.87 Å, 2 Cu at 1.99 Å
O ×2 at 0.3024 0.2500 0.8983; neighbours 1 I at 1.78 Å, 2 Cu at 2.35 Å
O ×4 at 0.7527 0.4632 0.4046; neighbours 1 I at 1.80 Å
Volume 128.3 Å³ per formula unit, formation energy -399 kJ/mol

### Ag2PSe3
Space group P2_12_12_1 (No. 19), 48 atoms in the conventional cell
Cell: a = 6.534 Å, b = 11.545 Å, c = 14.075 Å
Ag ×4 at 0.2805 0.2906 0.6353; neighbours 4 Se at 2.63–2.76 Å
Ag ×4 at 0.9714 0.3010 0.1107; neighbours 6 Se at 2.66–3.41 Å
Ag ×4 at 0.0838 0.6252 0.8793; neighbours 6 Se at 2.63–3.31 Å
Ag ×4 at 0.0918 0.3675 0.8880; neighbours 5 Se at 2.67–3.25 Å
P ×4 at 0.6171 0.4737 0.7986; neighbours 3 Se at 2.19–2.22 Å, 1 P at 2.28 Å
P ×4 at 0.5771 0.5065 0.9573; neighbours 3 Se at 2.18–2.22 Å, 1 P at 2.28 Å
Se ×4 at 0.7673 0.3054 0.7848; neighbours 1 P at 2.19 Å, 3 Ag at 2.67–3.26 Å
Se ×4 at 0.3087 0.4802 0.7381; neighbours 1 P at 2.19 Å, 4 Ag at 2.63–3.41 Å
Se ×4 at 0.6203 0.4857 0.5222; neighbours 1 P at 2.18 Å, 3 Ag at 2.73–2.89 Å
Se ×4 at 0.1036 0.6360 0.5168; neighbours 1 P at 2.19 Å, 4 Ag at 2.66–3.25 Å
Se ×4 at 0.0732 0.3218 0.4663; neighbours 1 P at 2.22 Å, 4 Ag at 2.63–3.31 Å
Se ×4 at 0.6934 0.3830 0.2418; neighbours 1 P at 2.22 Å, 3 Ag at 2.65–2.76 Å
Volume 132.7 Å³ per formula unit, formation energy -104 kJ/mol

### Rb3Gd
Space group Pm-3m (No. 221), 4 atoms in the conventional cell
Cell: a = 6.362 Å
Rb ×3 at 0.0000 0.5000 0.5000; neighbours 8 Rb at 4.50 Å, 4 Gd at 4.50 Å
Gd ×1 at 0.0000 0.0000 0.0000; neighbours 12 Rb at 4.50 Å
Volume 257.6 Å³ per formula unit, formation energy 226 kJ/mol
Same arrangement of atoms: Mo3Zn, LiHo3, Pd3In, BaEu3

### TlCr3Se5
Space group C2/m (No. 12), 36 atoms in the conventional cell
Cell: a = 19.929 Å, b = 3.639 Å, c = 12.589 Å, β = 122.43 °
Tl ×4 at 0.2594 0.0000 0.1756; neighbours 8 Se at 3.23–3.70 Å
Cr ×2 at 0.0000 0.5000 0.0000; neighbours 6 Se at 2.49–2.57 Å
Cr ×2 at 0.5000 0.0000 0.5000; neighbours 6 Se at 2.51–2.54 Å
Cr ×4 at 0.6639 0.5000 0.3871; neighbours 6 Se at 2.48–2.56 Å
Cr ×4 at 0.4844 0.5000 0.2273; neighbours 6 Se at 2.49–2.62 Å
Se ×4 at 0.0798 0.0000 0.1504; neighbours 4 Cr at 2.49–2.55 Å, 1 Tl at 3.42 Å
Se ×4 at 0.4043 0.0000 0.0776; neighbours 3 Cr at 2.49–2.57 Å, 3 Tl at 3.60–3.70 Å
Se ×4 at 0.5756 0.0000 0.3923; neighbours 5 Cr at 2.51–2.62 Å
Se ×4 at 0.2473 0.5000 0.3805; neighbours 3 Cr at 2.48–2.50 Å, 2 Tl at 3.27 Å
Se ×4 at 0.4157 0.5000 0.3446; neighbours 3 Cr at 2.50–2.54 Å, 2 Tl at 3.23 Å
Volume 192.6 Å³ per formula unit, formation energy -602 kJ/mol

### NaSnS2
Space group R-3m (No. 166), 12 atoms in the conventional cell
Cell: a = 3.832 Å, c = 20.200 Å
Na ×3 at 0.3333 0.6667 0.1667; neighbours 6 S at 2.86 Å
Sn ×3 at 0.0000 0.0000 0.0000; neighbours 6 S at 2.70 Å
S ×6 at 0.6667 0.3333 0.0767; neighbours 3 Sn at 2.70 Å, 3 Na at 2.86 Å
Volume 85.6 Å³ per formula unit, formation energy -307 kJ/mol
Same arrangement of atoms: TlSbTe2, NaGdSe2, NaInSe2, Eu2PBr

### Cs3As7
Space group Pbca (No. 61), 80 atoms in the conventional cell
Cell: a = 10.168 Å, b = 13.063 Å, c = 21.565 Å
Cs ×8 at 0.1965 0.4740 0.7329; neighbours 9 As at 3.55–4.39 Å, 7 Cs at 4.63–5.74 Å
Cs ×8 at 0.9027 0.7237 0.6227; neighbours 10 As at 3.78–4.18 Å, 8 Cs at 4.48–5.88 Å
Cs ×8 at 0.7349 0.4488 0.4797; neighbours 11 As at 3.65–4.34 Å, 7 Cs at 4.48–5.88 Å
As ×8 at 0.0919 0.5845 0.3662; neighbours 2 As at 2.37–2.43 Å, 5 Cs at 3.67–4.04 Å
As ×8 at 0.4195 0.3186 0.4607; neighbours 2 As at 2.36–2.41 Å, 5 Cs at 3.65–4.17 Å
As ×8 at 0.5358 0.3409 0.9499; neighbours 3 As at 2.41–2.43 Å, 4 Cs at 3.66–4.34 Å
As ×8 at 0.7385 0.2031 0.3977; neighbours 2 As at 2.36–2.42 Å, 4 Cs at 3.66–3.80 Å
As ×8 at 0.5525 0.8795 0.1415; neighbours 3 As at 2.36–2.53 Å, 3 Cs at 3.62–4.02 Å
As ×8 at 0.3528 0.7039 0.6854; neighbours 3 As at 2.36–2.50 Å, 4 Cs at 3.55–4.18 Å
As ×8 at 0.9262 0.2806 0.7071; neighbours 3 As at 2.37–2.53 Å, 5 Cs at 3.68–4.39 Å
Volume 358.0 Å³ per formula unit, formation energy -435 kJ/mol


## Crystal structures of MgCu2I4O12 (±7 meV/atom)

a) P1, 282.1 Å³ per formula unit, energy above the lowest 0 meV/atom
   Mg: 6 O at 1.97–2.53 Å
   Cu: 2 to 3 O at 1.92–2.13 Å
   I: 3 to 4 O at 1.79–2.45 Å
   O: 1 to 2 I at 1.79–2.45 Å, 0 to 1 Mg at 1.97–2.53 Å, 0 to 2 Cu at 1.92–2.13 Å
b) Pm, 274.1 Å³ per formula unit, energy above the lowest 10 meV/atom
   Mg: 4 O at 1.96–2.03 Å
   Cu: 4 O at 2.05–2.32 Å
   I: 3 O at 1.79–1.89 Å
   O: 1 I at 1.79–1.89 Å, 0 to 1 Mg at 1.96–2.03 Å, 0 to 2 Cu at 2.05–2.32 Å
c) P1, 301.8 Å³ per formula unit, energy above the lowest 5 meV/atom
   Mg: 6 O at 2.05–2.16 Å
   Cu: 4 O at 1.89–2.43 Å
   I: 3 O at 1.79–1.85 Å
   O: 1 I at 1.79–1.85 Å, 0 to 1 Mg at 2.05–2.16 Å, 0 to 1 Cu at 1.89–2.43 Å


## Relaxed crystal structure (±1.2 kcal/mol per atom)

CuH12N4I4
Space group C2/m (No. 12), 42 atoms in the conventional cell
Cell: a = 11.755 Å, b = 8.841 Å, c = 6.548 Å, β = 111.80 °
Cu ×2 at 0.0000 0.5000 0.0000
H ×8 at 0.8668 0.6271 0.6286
H ×8 at 0.8412 0.7140 0.8277
H ×8 at 0.9656 0.7489 0.7808
I ×4 at 0.5906 0.5000 0.7127
I ×4 at 0.7981 0.5000 0.2160
N ×8 at 0.9080 0.6643 0.7865
Volume 315.9 Å³ per formula unit, formation energy -170 kcal/mol